Relaxed crystal structure (calculated, machine-learned potential, ±0.05 eV/atom)

LaNi2Sn2
Space group I4/mmm (No. 139), 10 atoms in the conventional cell
Cell: a = 4.423 Å, c = 10.442 Å
La ×2 at 0.5000 0.5000 0.5000; neighbours 8 Ni at 3.42 Å, 10 Sn at 3.44–3.79 Å, 4 La at 4.42 Å
Ni ×4 at 0.0000 0.5000 0.7500; neighbours 4 Sn at 2.51 Å, 4 La at 3.42 Å
Sn ×4 at 0.0000 0.0000 0.6368; neighbours 4 Ni at 2.51 Å, 1 Sn at 2.86 Å, 5 La at 3.44–3.79 Å
Volume 102.1 Å³ per formula unit, formation energy -0.631 eV/atom